## Crystal structure (calculated, ±0.7 kcal/mol per atom)

CuSm3GeS7
Space group P6_3 (No. 173), 24 atoms in the conventional cell
Cell: a = 9.988 Å, c = 5.733 Å
Sm ×6; neighbours 8 S at 2.79–3.10 Å
Cu ×2; neighbours 3 S at 2.25 Å
Ge ×2; neighbours 4 S at 2.17–2.22 Å
S ×6; neighbours 1 Ge at 2.22 Å, 3 Sm at 2.82–2.98 Å
S ×2; neighbours 1 Ge at 2.17 Å, 3 Sm at 2.97 Å
S ×6; neighbours 1 Cu at 2.25 Å, 4 Sm at 2.79–3.10 Å
Volume 247.7 Å³ per formula unit, formation energy -477 kcal/mol